Crystal structures (computed, machine-learned potential, ±0.05 eV per atom)

CoFe2H10As2O14
Space group P2_1/c (No. 14), 58 atoms in the conventional cell
Cell: a = 10.218 Å, b = 9.564 Å, c = 5.552 Å, β = 94.28 °
Fe ×4 at 0.0463 0.1361 0.1614; neighbours 6 O at 1.97–2.08 Å
Co ×2 at 0.5000 0.0000 0.5000; neighbours 6 O at 2.02–2.16 Å
As ×4 at 0.2049 0.4301 0.1740; neighbours 4 O at 1.66–1.71 Å
H ×4 at 0.9149 0.1617 0.5140; neighbours 1 O at 0.98 Å
H ×4 at 0.2814 0.9219 0.2563; neighbours 1 O at 0.98 Å
H ×4 at 0.3733 0.9477 0.0497; neighbours 1 O at 0.98 Å
H ×4 at 0.3715 0.2155 0.2915; neighbours 1 O at 0.98 Å
H ×4 at 0.5210 0.2545 0.3210; neighbours 1 O at 0.97 Å
O ×4 at 0.1016 0.4864 0.3828; neighbours 1 As at 1.71 Å, 2 Fe at 2.05–2.08 Å
O ×4 at 0.1457 0.4924 0.9017; neighbours 1 As at 1.69 Å, 1 Fe at 2.03 Å
O ×4 at 0.3536 0.4955 0.2430; neighbours 1 As at 1.66 Å, 1 Co at 2.09 Å
O ×4 at 0.2067 0.2544 0.1812; neighbours 1 As at 1.68 Å, 1 Fe at 1.99 Å
O ×4 at 0.9619 0.2313 0.4243; neighbours 1 H at 0.98 Å, 2 Fe at 1.97 Å
O ×4 at 0.3718 0.9100 0.2144; neighbours 2 H at 0.98 Å, 1 Co at 2.16 Å
O ×4 at 0.4543 0.1955 0.3844; neighbours 2 H at 0.97 Å, 1 Co at 2.02 Å
Volume 270.5 Å³ per formula unit, formation energy -39.22 eV per formula unit

LiFeH12PO10
Space group Pmn2_1 (No. 31), 50 atoms in the conventional cell
Cell: a = 6.649 Å, b = 6.197 Å, c = 10.956 Å
Li ×2 at 0.0000 0.0311 0.0691; neighbours 4 O at 2.08–2.20 Å
Fe ×2 at 0.0000 0.8930 0.3576; neighbours 6 O at 2.05–2.20 Å
P ×2 at 0.0000 0.4915 0.7248; neighbours 4 O at 1.52–1.55 Å
H ×2 at 0.0000 0.2328 0.5181; neighbours 1 O at 0.99 Å
H ×2 at 0.0000 0.3339 0.3852; neighbours 1 O at 0.97 Å
H ×4 at 0.1191 0.5138 0.2424; neighbours 1 O at 1.00 Å
H ×4 at 0.2160 0.7175 0.5455; neighbours 1 O at 0.99 Å
H ×4 at 0.1597 0.3071 0.9244; neighbours 1 O at 1.01 Å
H ×4 at 0.1828 0.1137 0.6945; neighbours 1 O at 1.00 Å
H ×4 at 0.2417 0.8681 0.7177; neighbours 1 O at 0.99 Å
O ×2 at 0.0000 0.4617 0.8628; neighbours 1 P at 1.52 Å
O ×2 at 0.0000 0.2668 0.6627; neighbours 1 P at 1.55 Å
O ×2 at 0.0000 0.5717 0.2868; neighbours 2 H at 1.00 Å, 1 Fe at 2.14 Å
O ×2 at 0.0000 0.1981 0.4296; neighbours 2 H at 0.97–0.99 Å, 1 Fe at 2.05 Å
O ×4 at 0.1895 0.6138 0.6837; neighbours 1 P at 1.54 Å
O ×4 at 0.2015 0.9845 0.2120; neighbours 2 H at 0.99 Å, 1 Li at 2.08 Å, 1 Fe at 2.16 Å
O ×4 at 0.2574 0.7994 0.4719; neighbours 2 H at 0.99 Å, 1 Fe at 2.20 Å, 1 Li at 2.20 Å
Volume 225.7 Å³ per formula unit, formation energy -35.79 eV per formula unit

PtP4IO10
Space group P2_1/c (No. 14), 64 atoms in the conventional cell
Cell: a = 8.210 Å, b = 17.327 Å, c = 10.124 Å, β = 101.91 °
P ×4 at 0.6159 0.3389 0.3678; neighbours 4 O at 1.50–1.58 Å, 1 P at 2.37 Å
P ×4 at 0.1260 0.4711 0.4924; neighbours 4 O at 1.47–1.63 Å, 1 P at 2.33 Å
P ×4 at 0.2934 0.6802 0.8378; neighbours 4 O at 1.45–1.73 Å, 1 P at 2.37 Å
P ×4 at 0.7305 0.3936 0.6305; neighbours 3 O at 1.44–1.70 Å, 1 Pt at 2.18 Å
Pt ×4 at 0.4604 0.3861 0.6045; neighbours 2 O at 2.05–2.18 Å, 1 P at 2.18 Å, 1 I at 2.48 Å
I ×4 at 0.4631 0.4201 0.8430; neighbours 1 Pt at 2.48 Å
O ×4 at 0.6433 0.3945 0.2519; neighbours 2 P at 1.57–1.72 Å
O ×4 at 0.6510 0.2660 0.2903; neighbours 2 P at 1.55–1.73 Å
O ×4 at 0.4532 0.3508 0.4100; neighbours 1 P at 1.50 Å, 1 Pt at 2.05 Å
O ×4 at 0.1905 0.3960 0.5456; neighbours 1 P at 1.47 Å, 1 Pt at 2.18 Å
O ×4 at 0.9414 0.4730 0.4014; neighbours 2 P at 1.60–1.63 Å
O ×4 at 0.1146 0.6777 0.8254; neighbours 1 P at 1.45 Å
O ×4 at 0.4210 0.6952 0.9602; neighbours 1 P at 1.47 Å
O ×4 at 0.7513 0.4846 0.5745; neighbours 2 P at 1.53–1.70 Å
O ×4 at 0.8611 0.3785 0.7470; neighbours 1 P at 1.44 Å
O ×4 at 0.7616 0.3498 0.4949; neighbours 2 P at 1.58–1.63 Å
Volume 352.3 Å³ per formula unit, formation energy -26.91 eV per formula unit

CdCu2GeS4
Space group Pmn2_1 (No. 31), 16 atoms in the conventional cell
Cell: a = 7.680 Å, b = 6.522 Å, c = 6.278 Å
Cd ×2 at 0.0000 0.3438 0.5090; neighbours 4 S at 2.52–2.53 Å
Cu ×4 at 0.7515 0.1750 0.0035; neighbours 4 S at 2.30–2.33 Å
Ge ×2 at 0.0000 0.6777 0.0098; neighbours 4 S at 2.22 Å
S ×2 at 0.0000 0.3499 0.1066; neighbours 1 Ge at 2.22 Å, 2 Cu at 2.32 Å, 1 Cd at 2.53 Å
S ×2 at 0.0000 0.7025 0.6562; neighbours 1 Ge at 2.23 Å, 2 Cu at 2.30 Å, 1 Cd at 2.52 Å
S ×4 at 0.7304 0.1573 0.6383; neighbours 1 Ge at 2.22 Å, 2 Cu at 2.30–2.33 Å, 1 Cd at 2.53 Å
Volume 157.2 Å³ per formula unit, formation energy -4.54 eV per formula unit

SmRhO3
Space group Pnma (No. 62), 20 atoms in the conventional cell
Cell: a = 5.773 Å, b = 7.648 Å, c = 5.276 Å
Sm ×4 at 0.0801 0.7500 0.9736; neighbours 9 O at 2.26–3.21 Å
Rh ×4 at 0.5000 0.5000 0.0000; neighbours 6 O at 2.03–2.06 Å
O ×8 at 0.6931 0.4437 0.3192; neighbours 2 Rh at 2.06 Å, 3 Sm at 2.31–2.67 Å
O ×4 at 0.5421 0.2500 0.8808; neighbours 2 Rh at 2.03 Å, 3 Sm at 2.26–3.21 Å
Volume 58.2 Å³ per formula unit, formation energy -12.05 eV per formula unit

Sr2Cu3Pb2DyO8
Space group P2/m (No. 10), 16 atoms in the conventional cell
Cell: a = 3.821 Å, b = 3.792 Å, c = 15.635 Å, β = 90.77 °
Sr ×2 at 0.4865 0.0000 0.2796; neighbours 9 O at 2.56–2.78 Å
Dy ×1 at 0.5000 0.0000 0.5000; neighbours 8 O at 2.38 Å
Cu ×1 at 0.5000 0.0000 0.0000; neighbours 2 O at 1.87 Å
Cu ×2 at 0.9942 0.5000 0.3955; neighbours 5 O at 1.91–2.29 Å
Pb ×2 at 0.9934 0.5000 0.8874; neighbours 5 O at 2.14–2.99 Å
O ×2 at 0.9952 0.0000 0.4083; neighbours 2 Cu at 1.91 Å, 2 Dy at 2.39 Å, 2 Sr at 2.77 Å
O ×2 at 0.5051 0.5000 0.5924; neighbours 2 Cu at 1.92 Å, 2 Dy at 2.38 Å, 2 Sr at 2.76 Å
O ×2 at 0.5976 0.0000 0.8834; neighbours 1 Cu at 1.87 Å, 4 Pb at 2.43–2.99 Å, 1 Sr at 2.56 Å
O ×2 at 0.9850 0.5000 0.2490; neighbours 1 Pb at 2.14 Å, 1 Cu at 2.29 Å, 4 Sr at 2.73 Å
Volume 226.5 Å³ per formula unit, formation energy -31.24 eV per formula unit

* * *

CoAsS polymorphs (±1.9 kJ/mol)

1) P2_1/c, 48.5 Å³ per formula unit, relative energy 113.8 kJ/mol
   Co: 2 S at 2.17–2.22 Å, 4 As at 2.36–2.65 Å, 2 Co at 2.57 Å
   As: 4 Co at 2.36–2.65 Å, 1 S at 2.37 Å
   S: 2 Co at 2.17–2.22 Å, 1 As at 2.37 Å

2) P2/m, 44.5 Å³ per formula unit, relative energy 49.1 kJ/mol
   Co: 4 S at 2.25 Å, 2 As at 2.33 Å
   Co: 2 S at 2.22 Å, 4 As at 2.34 Å
   As: 3 Co at 2.33 Å, 1 As at 2.37 Å
   S: 3 Co at 2.22–2.25 Å

3) Pmn2_1, 43.9 Å³ per formula unit, relative energy 2.6 kJ/mol
   Co: 3 S at 2.25–2.29 Å, 3 As at 2.31 Å
   As: 1 S at 2.31 Å, 3 Co at 2.31 Å
   S: 3 Co at 2.25–2.29 Å, 1 As at 2.31 Å

4) Pca2_1, 42.7 Å³ per formula unit, relative energy 0.0 kJ/mol
   Co: 3 S at 2.27 Å, 3 As at 2.34 Å
   As: 1 S at 2.28 Å, 3 Co at 2.34 Å
   S: 3 Co at 2.27 Å, 1 As at 2.28 Å

* * *

Crystal structure (±0.03 eV/atom)

MgCrAs2O7
Space group P2_1/c (No. 14), 44 atoms in the conventional cell
Cell: a = 7.190 Å, b = 8.549 Å, c = 9.538 Å, β = 114.36 °
Mg ×4 at 0.7344 0.0674 0.6122; neighbours 6 O at 2.04–2.18 Å
Cr ×4 at 0.2146 0.9407 0.8476; neighbours 5 O at 2.00–2.41 Å
As ×4 at 0.5443 0.7699 0.7329; neighbours 4 O at 1.64–1.73 Å
As ×4 at 0.9671 0.7305 0.5342; neighbours 4 O at 1.65–1.73 Å
O ×4 at 0.1325 0.7421 0.4525; neighbours 1 As at 1.67 Å, 1 Cr at 2.07 Å, 1 Mg at 2.11 Å
O ×4 at 0.5977 0.6002 0.6778; neighbours 1 As at 1.64 Å, 1 Cr at 2.00 Å
O ×4 at 0.5094 0.9125 0.6064; neighbours 1 As at 1.66 Å, 2 Mg at 2.07–2.11 Å
O ×4 at 0.7434 0.8426 0.8949; neighbours 2 As at 1.73 Å
O ×4 at 0.0147 0.9163 0.1601; neighbours 1 As at 1.67 Å, 1 Cr at 2.03 Å, 1 Mg at 2.18 Å
O ×4 at 0.3574 0.7425 0.2941; neighbours 1 As at 1.67 Å, 1 Cr at 2.05 Å, 1 Mg at 2.09 Å
O ×4 at 0.9315 0.6000 0.1023; neighbours 1 As at 1.65 Å, 1 Mg at 2.04 Å, 1 Cr at 2.41 Å
Volume 133.5 Å³ per formula unit, formation energy -1.943 eV/atom

* * *

CrAsO4 polymorphs (±4 kJ/mol)

1) Imma, 75.6 Å³ per formula unit, energy above the lowest 3.0 kJ/mol
   Cr: 6 O at 1.97 Å
   Cr: 6 O at 1.95–1.99 Å
   As: 4 O at 1.66–1.70 Å
   As: 4 O at 1.64–1.74 Å
   O: 1 As at 1.70 Å, 2 Cr at 1.99 Å
   O: 1 As at 1.74 Å, 2 Cr at 1.98 Å
   O: 1 As at 1.64 Å, 1 Cr at 1.95 Å
   O: 1 As at 1.66 Å, 1 Cr at 1.97 Å
2) Pnma, 66.3 Å³ per formula unit, energy above the lowest 0.0 kJ/mol
   Cr: 6 O at 1.92–2.06 Å
   As: 4 O at 1.66–1.72 Å
   O: 1 As at 1.66 Å, 1 Cr at 1.92 Å
   O: 1 As at 1.71 Å, 2 Cr at 2.06 Å
   O: 1 As at 1.72 Å, 2 Cr at 1.99 Å

* * *

Crystal structures (±1.2 kcal/mol per atom)

CrFeAs4
Space group P2/m (No. 10), 6 atoms in the conventional cell
Cell: a = 5.364 Å, b = 2.918 Å, c = 6.137 Å, β = 90.08 °
Cr ×1 at 0.0000 0.5000 0.5000; neighbours 6 As at 2.46–2.49 Å, 2 Cr at 2.92 Å
Fe ×1 at 0.5000 0.0000 0.0000; neighbours 6 As at 2.38 Å, 2 Fe at 2.92 Å
As ×2 at 0.8193 0.5000 0.8736; neighbours 2 Fe at 2.38 Å, 1 As at 2.48 Å, 1 Cr at 2.49 Å
As ×2 at 0.3336 0.0000 0.6393; neighbours 1 Fe at 2.39 Å, 2 Cr at 2.46 Å, 1 As at 2.47 Å
Volume 96.1 Å³ per formula unit, formation energy -31 kcal/mol

---

USbTe
Space group P4/nmm (No. 129), 6 atoms in the conventional cell, origin choice 2
Cell: a = 4.292 Å, c = 9.090 Å
U ×2 at 0.7500 0.7500 0.7305; neighbours 5 Te at 3.17–3.26 Å, 4 Sb at 3.26 Å, 4 U at 4.29 Å
Sb ×2 at 0.7500 0.2500 0.0000; neighbours 4 Sb at 3.03 Å, 4 U at 3.26 Å
Te ×2 at 0.2500 0.2500 0.6281; neighbours 5 U at 3.17–3.26 Å
Volume 83.7 Å³ per formula unit, formation energy -67 kcal/mol
Same arrangement of atoms: SmSbTe

---

LiMn4P7O24
Space group P-1 (No. 2), 72 atoms in the conventional cell
Cell: a = 10.095 Å, b = 10.285 Å, c = 10.591 Å, α = 112.55 °, β = 108.38 °, γ = 105.70 °
Li ×2 at 0.0148 0.4136 0.5705; neighbours 3 O at 1.97–2.13 Å
Mn ×2 at 0.7533 0.1527 0.2525; neighbours 6 O at 1.85–2.23 Å
Mn ×2 at 0.5652 0.4041 0.5853; neighbours 6 O at 1.85–2.35 Å
Mn ×2 at 0.0623 0.6893 0.0751; neighbours 6 O at 1.88–2.28 Å
Mn ×2 at 0.3828 0.2288 0.8971; neighbours 6 O at 1.83–2.36 Å
P ×2 at 0.9249 0.6574 0.7286; neighbours 4 O at 1.49–1.60 Å
P ×2 at 0.2408 0.8149 0.4322; neighbours 4 O at 1.48–1.61 Å
P ×2 at 0.5024 0.7408 0.7555; neighbours 4 O at 1.48–1.59 Å
P ×2 at 0.2658 0.1359 0.5298; neighbours 4 O at 1.48–1.60 Å
P ×2 at 0.0054 0.0299 0.2385; neighbours 4 O at 1.46–1.60 Å
P ×2 at 0.3782 0.9214 0.1147; neighbours 4 O at 1.50–1.59 Å
P ×2 at 0.2987 0.4973 0.0455; neighbours 4 O at 1.50–1.56 Å
O ×2 at 0.4258 0.2500 0.0938; neighbours 1 P at 1.48 Å, 1 Mn at 1.90 Å
O ×2 at 0.9719 0.0995 0.8581; neighbours 1 P at 1.46 Å, 1 Mn at 2.17 Å
O ×2 at 0.6044 0.3838 0.9785; neighbours 1 P at 1.50 Å, 1 Mn at 2.02 Å
O ×2 at 0.8962 0.2919 0.7302; neighbours 1 P at 1.52 Å, 1 Mn at 1.89 Å
O ×2 at 0.1599 0.9946 0.7966; neighbours 1 P at 1.51 Å, 2 Mn at 1.93–2.36 Å
O ×2 at 0.9808 0.3611 0.3602; neighbours 1 P at 1.53 Å, 2 Li at 1.97–2.13 Å, 1 Mn at 2.23 Å
O ×2 at 0.0063 0.6672 0.8785; neighbours 1 P at 1.49 Å, 1 Mn at 1.88 Å
O ×2 at 0.7209 0.1788 0.8469; neighbours 1 P at 1.50 Å, 1 Mn at 1.93 Å
O ×2 at 0.3811 0.7872 0.4631; neighbours 1 P at 1.48 Å, 1 Mn at 2.10 Å
O ×2 at 0.6684 0.2916 0.3005; neighbours 1 P at 1.53 Å, 1 Mn at 1.85 Å
O ×2 at 0.3073 0.8796 0.9488; neighbours 1 P at 1.50 Å, 1 Mn at 1.89 Å
O ×2 at 0.2790 0.1777 0.6844; neighbours 1 P at 1.48 Å, 1 Mn at 1.94 Å
O ×2 at 0.3818 0.5302 0.2097; neighbours 1 P at 1.52 Å, 1 Mn at 1.85 Å
O ×2 at 0.7619 0.5297 0.6226; neighbours 1 P at 1.49 Å, 1 Mn at 1.87 Å
O ×2 at 0.8343 0.1973 0.4639; neighbours 1 P at 1.54 Å, 1 Mn at 1.94 Å, 1 Li at 2.03 Å
O ×2 at 0.4859 0.3780 0.3757; neighbours 1 P at 1.52 Å, 2 Mn at 1.99–2.35 Å
O ×2 at 0.4537 0.0624 0.8287; neighbours 1 P at 1.55 Å, 2 Mn at 2.00–2.22 Å
O ×2 at 0.9133 0.8193 0.7666; neighbours 2 P at 1.58–1.60 Å
O ×2 at 0.2984 0.9908 0.4628; neighbours 2 P at 1.56–1.61 Å
O ×2 at 0.4014 0.0936 0.2204; neighbours 2 P at 1.59 Å
O ×2 at 0.0879 0.0800 0.4170; neighbours 2 P at 1.60 Å
O ×2 at 0.8664 0.5096 0.9912; neighbours 1 P at 1.56 Å, 2 Mn at 1.94–2.28 Å
O ×2 at 0.6433 0.7371 0.4872; neighbours 1 P at 1.49 Å, 1 Mn at 1.90 Å
O ×2 at 0.7377 0.6690 0.0734; neighbours 1 P at 1.54 Å, 1 Mn at 1.83 Å
Volume 431.1 Å³ per formula unit, formation energy -1970 kcal/mol

---

SrCaNdSbO6
Space group P-4n2 (No. 118), 20 atoms in the conventional cell
Cell: a = 5.801 Å, c = 8.441 Å
Sr ×2 at 0.0000 0.5000 0.7500; neighbours 12 O at 2.63–3.34 Å
Ca ×2 at 0.5000 0.0000 0.7500; neighbours 8 O at 2.50–2.90 Å
Nd ×2 at 0.5000 0.5000 0.5000; neighbours 6 O at 2.25–2.30 Å
Sb ×2 at 0.5000 0.5000 0.0000; neighbours 6 O at 1.97 Å
O ×4 at 0.5000 0.5000 0.7666; neighbours 1 Sb at 1.97 Å, 1 Nd at 2.25 Å, 2 Ca at 2.90 Å, 2 Sr at 2.90 Å
O ×8 at 0.8441 0.6973 0.4905; neighbours 1 Sb at 1.98 Å, 1 Nd at 2.30 Å, 1 Ca at 2.50 Å, 2 Sr at 2.63–3.34 Å
Volume 142.0 Å³ per formula unit, formation energy -667 kcal/mol
Same arrangement of atoms: SrCaYBiO6, BaSrEuWO6

---

CeSn3
Space group Pm-3m (No. 221), 4 atoms in the conventional cell
Cell: a = 4.686 Å
Ce ×1 at 0.0000 0.0000 0.0000; neighbours 12 Sn at 3.31 Å, 6 Ce at 4.69 Å
Sn ×3 at 0.5000 0.0000 0.5000; neighbours 8 Sn at 3.31 Å, 4 Ce at 3.31 Å
Volume 102.9 Å³ per formula unit, formation energy -60 kcal/mol
Same arrangement of atoms: Mg3Y, NdPd3, LaY3, PrDy3

---

Mg6ZrGa
Space group Amm2 (No. 38), 16 atoms in the conventional cell
Cell: a = 4.976 Å, b = 6.012 Å, c = 11.269 Å
Mg ×4 at 0.5000 0.2506 0.4239; neighbours 8 Mg at 3.00–3.14 Å, 2 Ga at 3.13–3.26 Å, 2 Zr at 3.16–3.22 Å
Mg ×4 at 0.0000 0.7559 0.0788; neighbours 8 Mg at 2.94–3.27 Å, 2 Ga at 3.09 Å, 2 Zr at 3.09 Å
Mg ×2 at 0.0000 0.0000 0.3315; neighbours 10 Mg at 3.01–3.20 Å, 2 Zr at 3.04 Å
Mg ×2 at 0.0000 0.5000 0.3190; neighbours 10 Mg at 3.01–3.27 Å, 2 Ga at 3.02 Å
Zr ×2 at 0.5000 0.0000 0.1770; neighbours 2 Ga at 3.01 Å, 10 Mg at 3.04–3.22 Å
Ga ×2 at 0.5000 0.5000 0.1672; neighbours 2 Zr at 3.01 Å, 10 Mg at 3.02–3.26 Å
Volume 168.6 Å³ per formula unit, formation energy -4 kcal/mol

* * *

Crystal structure (±5 kJ/mol per atom)

### CrMn2As3
Space group P2/m (No. 10), 24 atoms in the conventional cell
Cell: a = 5.633 Å, b = 3.685 Å, c = 19.118 Å, β = 90.05 °
Mn ×2 at 0.4996 0.5000 0.1676
Mn ×2 at 0.9993 0.0000 0.6645
Mn ×1 at 0.0000 0.0000 0.0000
Mn ×2 at 0.4991 0.0000 0.6666
Mn ×1 at 0.5000 0.0000 0.0000
Cr ×1 at 0.0000 0.5000 0.5000
Cr ×2 at 0.9996 0.5000 0.1668
Cr ×1 at 0.5000 0.5000 0.5000
As ×2 at 0.2441 0.5000 0.7219
As ×2 at 0.2511 0.5000 0.3902
As ×2 at 0.2462 0.5000 0.0562
As ×2 at 0.7489 0.0000 0.4460
As ×2 at 0.7527 0.0000 0.1118
As ×2 at 0.7557 0.0000 0.7773
Volume 99.2 Å³ per formula unit, formation energy -186 kJ/mol